Relaxed crystal structure (calculated, ±0.03 eV/atom)

### Ni3S
Space group C2/c (No. 15), 16 atoms in the conventional cell
Cell: a = 6.065 Å, b = 8.053 Å, c = 3.982 Å, β = 101.33 °
Ni ×8 at 0.3487 0.8933 0.9341; neighbours 2 S at 2.14–2.21 Å
Ni ×4 at 0.0000 0.9056 0.2500; neighbours 3 S at 2.14–2.31 Å
S ×4 at 0.0000 0.8079 0.7500; neighbours 7 Ni at 2.14–2.31 Å
Volume 47.7 Å³ per formula unit, formation energy -0.169 eV/atom